# Crystal structure (calculated, ±0.03 eV/atom)

### KNd3Te8
Space group P2_1/c (No. 14), 48 atoms in the conventional cell
Cell: a = 13.796 Å, b = 12.751 Å, c = 8.932 Å, β = 99.28 °
K ×4 at 0.5356 0.4091 0.7587; neighbours 8 Te at 3.52–3.66 Å, 2 Nd at 4.84–4.87 Å
Nd ×4 at 0.8507 0.4163 0.0946; neighbours 8 Te at 3.19–3.29 Å, 4 Nd at 4.23–4.58 Å, 1 K at 4.87 Å
Nd ×4 at 0.1544 0.2494 0.4132; neighbours 9 Te at 3.19–3.38 Å, 4 Nd at 4.25–4.47 Å
Nd ×4 at 0.8490 0.0845 0.0810; neighbours 8 Te at 3.18–3.28 Å, 4 Nd at 4.23–4.58 Å, 1 K at 4.84 Å
Te ×4 at 0.3310 0.9046 0.2080; neighbours 4 Te at 2.97–3.24 Å, 2 Nd at 3.28 Å, 1 K at 3.66 Å
Te ×4 at 0.9134 0.9145 0.8554; neighbours 5 Nd at 3.18–3.24 Å
Te ×4 at 0.9115 0.5798 0.8513; neighbours 5 Nd at 3.21–3.25 Å
Te ×4 at 0.0837 0.7547 0.6457; neighbours 5 Nd at 3.21–3.24 Å
Te ×4 at 0.6694 0.2494 0.5423; neighbours 2 Te at 2.97 Å, 2 Nd at 3.24 Å, 2 K at 3.52 Å
Te ×4 at 0.6606 0.7730 0.2904; neighbours 2 Te at 2.83 Å, 2 Nd at 3.38 Å, 1 K at 3.54 Å
Te ×4 at 0.6664 0.5800 0.0297; neighbours 2 Te at 2.83–3.23 Å, 2 Nd at 3.26 Å, 2 K at 3.53–3.61 Å
Te ×4 at 0.6658 0.9194 0.0534; neighbours 2 Te at 2.83–3.24 Å, 2 Nd at 3.27 Å, 2 K at 3.53–3.61 Å
Volume 387.7 Å³ per formula unit, formation energy -1.322 eV/atom